Crystal structures (computed, machine-learned potential, ±1.2 kcal/mol per atom)

### NaEuSe2
Space group P4/mmm (No. 123), 4 atoms in the conventional cell
Cell: a = 4.188 Å, c = 5.684 Å
Na ×1 at 0.5000 0.5000 0.0000; neighbours 6 Se at 2.84–2.96 Å
Eu ×1 at 0.0000 0.0000 0.5000; neighbours 6 Se at 2.84–2.96 Å
Se ×1 at 0.5000 0.5000 0.5000; neighbours 2 Na at 2.84 Å, 4 Eu at 2.96 Å
Se ×1 at 0.0000 0.0000 0.0000; neighbours 2 Eu at 2.84 Å, 4 Na at 2.96 Å
Volume 99.7 Å³ per formula unit, formation energy -149 kcal/mol
Same arrangement of atoms: ZrTiN2, MgNiO2, LiSmSe2, AgSnTe2

### Li2RuF6
Space group P4_2/mnm (No. 136), 18 atoms in the conventional cell
Cell: a = 4.577 Å, c = 9.070 Å
Li ×4 at 0.5000 0.5000 0.1672; neighbours 6 F at 1.97–2.03 Å
Ru ×2 at 0.0000 0.0000 0.0000; neighbours 6 F at 1.88–1.93 Å
F ×4 at 0.2909 0.2909 0.0000; neighbours 1 Ru at 1.88 Å, 2 Li at 2.03 Å
F ×8 at 0.8039 0.1961 0.1598; neighbours 1 Ru at 1.93 Å, 2 Li at 1.97–2.02 Å
Volume 95.0 Å³ per formula unit, formation energy -507 kcal/mol
Same arrangement of atoms: Na2NbF6, Li2GeF6, Li2VF6, CoFe2O6

### Ba5Nb5O14
Space group P2/m (No. 10), 24 atoms in the conventional cell
Cell: a = 9.099 Å, b = 4.079 Å, c = 9.110 Å, β = 90.17 °
Ba ×2 at 0.7007 0.5000 0.1026; neighbours 12 O at 2.86–2.92 Å
Ba ×1 at 0.5000 0.5000 0.5000; neighbours 12 O at 2.87–2.94 Å
Ba ×2 at 0.1016 0.5000 0.2977; neighbours 10 O at 2.83–2.90 Å
Nb ×2 at 0.4008 0.0000 0.1996; neighbours 6 O at 2.02–2.05 Å
Nb ×2 at 0.8063 0.0000 0.4034; neighbours 5 O at 2.03–2.10 Å
Nb ×1 at 0.0000 0.0000 0.0000; neighbours 6 O at 2.04–2.05 Å
O ×2 at 0.8086 0.5000 0.4047; neighbours 2 Nb at 2.04 Å, 4 Ba at 2.83–2.94 Å
O ×2 at 0.4005 0.5000 0.1999; neighbours 2 Nb at 2.04 Å, 4 Ba at 2.86–2.90 Å
O ×1 at 0.0000 0.5000 0.0000; neighbours 2 Nb at 2.04 Å, 4 Ba at 2.86–2.88 Å
O ×2 at 0.2954 0.0000 0.3983; neighbours 2 Nb at 2.03–2.05 Å, 4 Ba at 2.85–2.91 Å
O ×2 at 0.5988 0.0000 0.3014; neighbours 2 Nb at 2.02–2.10 Å, 4 Ba at 2.87 Å
O ×2 at 0.9046 0.0000 0.2042; neighbours 2 Nb at 2.03–2.05 Å, 4 Ba at 2.84–2.91 Å
O ×2 at 0.7972 0.0000 0.9051; neighbours 2 Nb at 2.04 Å, 4 Ba at 2.86–2.90 Å
O ×1 at 0.5000 0.0000 0.0000; neighbours 2 Nb at 2.03 Å, 4 Ba at 2.89 Å
Volume 338.1 Å³ per formula unit, formation energy -1654 kcal/mol

### GdScS3
Space group Pnma (No. 62), 20 atoms in the conventional cell
Cell: a = 7.028 Å, b = 9.432 Å, c = 6.364 Å
Gd ×4 at 0.1009 0.2500 0.5393; neighbours 8 S at 2.74–3.34 Å
Sc ×4 at 0.0000 0.5000 0.0000; neighbours 6 S at 2.52–2.56 Å
S ×8 at 0.3156 0.4328 0.8256; neighbours 2 Sc at 2.52–2.56 Å, 3 Gd at 2.78–3.34 Å
S ×4 at 0.5447 0.7500 0.6398; neighbours 2 Sc at 2.54 Å, 2 Gd at 2.74 Å
Volume 105.5 Å³ per formula unit, formation energy -266 kcal/mol

### Tb4Rh
Space group Fd-3m (No. 227), 40 atoms in the conventional cell, origin choice 2
Cell: a = 10.701 Å
Tb ×32 at 0.7634 0.7634 0.7634; neighbours 1 Rh at 2.57 Å, 12 Tb at 3.38–4.19 Å
Rh ×8 at 0.3750 0.8750 0.8750; neighbours 4 Tb at 2.57 Å
Volume 153.2 Å³ per formula unit, formation energy 14 kcal/mol
Same arrangement of atoms: Y4Pt, Hf4Co, Th4Os, Er4Ni

### CH4AsF8N
Space group P-1 (No. 2), 60 atoms in the conventional cell
Cell: a = 7.472 Å, b = 8.760 Å, c = 9.279 Å, α = 96.45 °, β = 93.01 °, γ = 91.17 °
As ×2 at 0.2573 0.3639 0.5996; neighbours 6 F at 1.71–1.74 Å
As ×2 at 0.2289 0.9242 0.2350; neighbours 6 F at 1.70–1.74 Å
H ×2 at 0.7409 0.0295 0.1673; neighbours 1 C at 1.09 Å
H ×2 at 0.7394 0.2461 0.4373; neighbours 1 N at 1.03 Å
H ×2 at 0.8629 0.0888 0.4152; neighbours 1 N at 1.03 Å
H ×2 at 0.6398 0.0714 0.4134; neighbours 1 N at 1.03 Å
H ×2 at 0.0957 0.3310 0.0190; neighbours 1 C at 1.09 Å
H ×2 at 0.3453 0.4866 0.2522; neighbours 1 N at 1.03 Å
H ×2 at 0.2348 0.3187 0.2546; neighbours 1 N at 1.03 Å
H ×2 at 0.1226 0.4827 0.2608; neighbours 1 N at 1.03 Å
C ×2 at 0.7328 0.1433 0.2264; neighbours 1 H at 1.09 Å, 2 F at 1.33 Å, 1 N at 1.47 Å
C ×2 at 0.2098 0.4058 0.0577; neighbours 1 H at 1.09 Å, 2 F at 1.33 Å, 1 N at 1.48 Å
N ×2 at 0.7447 0.1367 0.3845; neighbours 3 H at 1.03 Å, 1 C at 1.47 Å
N ×2 at 0.2293 0.4248 0.2180; neighbours 3 H at 1.03 Å, 1 C at 1.48 Å
F ×2 at 0.8677 0.2353 0.1969; neighbours 1 C at 1.34 Å
F ×2 at 0.5788 0.2080 0.1946; neighbours 1 C at 1.33 Å
F ×2 at 0.3612 0.3485 0.0089; neighbours 1 C at 1.33 Å
F ×2 at 0.1903 0.5462 0.0168; neighbours 1 C at 1.34 Å
F ×2 at 0.0962 0.4173 0.7210; neighbours 1 As at 1.73 Å
F ×2 at 0.0937 0.2842 0.4742; neighbours 1 As at 1.72 Å
F ×2 at 0.4172 0.3155 0.4766; neighbours 1 As at 1.72 Å
F ×2 at 0.4197 0.4501 0.7223; neighbours 1 As at 1.72 Å
F ×2 at 0.2807 0.1929 0.6703; neighbours 1 As at 1.71 Å
F ×2 at 0.2315 0.5368 0.5265; neighbours 1 As at 1.74 Å
F ×2 at 0.3871 0.8848 0.1116; neighbours 1 As at 1.70 Å
F ×2 at 0.3934 0.9930 0.3672; neighbours 1 As at 1.74 Å
F ×2 at 0.0710 0.9677 0.3636; neighbours 1 As at 1.74 Å
F ×2 at 0.0594 0.8596 0.1104; neighbours 1 As at 1.71 Å
F ×2 at 0.2095 0.1074 0.1844; neighbours 1 As at 1.73 Å
F ×2 at 0.2478 0.7457 0.2943; neighbours 1 As at 1.72 Å
Volume 150.6 Å³ per formula unit, formation energy -562 kcal/mol

### Mn13FeSi2O22
Space group C2/m (No. 12), 76 atoms in the conventional cell
Cell: a = 11.316 Å, b = 6.683 Å, c = 11.080 Å, β = 90.03 °
Mn ×2 at 0.5000 0.5000 0.0000; neighbours 8 O at 2.19–2.35 Å
Mn ×4 at 0.2500 0.2500 0.5000; neighbours 6 O at 2.17–2.26 Å
Mn ×2 at 0.5000 0.0000 0.5000; neighbours 6 O at 2.12–2.24 Å
Mn ×8 at 0.4161 0.2473 0.7665; neighbours 5 O at 1.83–2.10 Å
Mn ×4 at 0.1652 0.0000 0.7607; neighbours 5 O at 1.98–2.18 Å
Mn ×4 at 0.2500 0.2500 0.0000; neighbours 6 O at 1.87–2.41 Å
Mn ×2 at 0.5000 0.0000 0.0000; neighbours 6 O at 1.88–2.42 Å
Fe ×2 at 0.0000 0.0000 0.5000; neighbours 6 O at 1.98–2.15 Å
Si ×4 at 0.6675 0.0000 0.7346; neighbours 4 O at 1.61–1.65 Å
O ×8 at 0.4235 0.2590 0.6017; neighbours 3 Mn at 1.83–2.26 Å, 1 Fe at 2.15 Å
O ×4 at 0.1551 0.0000 0.5824; neighbours 1 Fe at 1.98 Å, 3 Mn at 1.98–2.19 Å
O ×8 at 0.7348 0.1991 0.7852; neighbours 1 Si at 1.63 Å, 3 Mn at 2.09–2.41 Å
O ×4 at 0.5297 0.0000 0.7838; neighbours 1 Si at 1.65 Å, 3 Mn at 2.10–2.42 Å
O ×4 at 0.9907 0.0000 0.8022; neighbours 4 Mn at 1.93–2.19 Å
O ×4 at 0.6654 0.0000 0.5895; neighbours 1 Si at 1.61 Å, 3 Mn at 2.12–2.17 Å
O ×8 at 0.4037 0.2051 0.9395; neighbours 4 Mn at 1.88–2.35 Å
O ×4 at 0.1936 0.0000 0.9500; neighbours 4 Mn at 1.87–2.26 Å
Volume 419.0 Å³ per formula unit, formation energy -1920 kcal/mol

### B5H9
Space group P4_3 (No. 78), 112 atoms in the conventional cell
Cell: a = 10.063 Å, c = 9.757 Å
B ×4 at 0.3279 0.8792 0.0725; neighbours 3 H at 1.18–1.34 Å, 3 B at 1.69–1.79 Å
B ×4 at 0.8381 0.1433 0.5127; neighbours 3 H at 1.18–1.34 Å, 3 B at 1.69–1.78 Å
B ×4 at 0.7984 0.3083 0.4602; neighbours 3 H at 1.18–1.34 Å, 3 B at 1.69–1.78 Å
B ×4 at 0.6321 0.2866 0.5198; neighbours 3 H at 1.18–1.34 Å, 3 B at 1.69–1.79 Å
B ×4 at 0.7649 0.2531 0.6200; neighbours 1 H at 1.18 Å, 4 B at 1.69 Å
B ×4 at 0.2225 0.7116 0.5686; neighbours 3 H at 1.18–1.34 Å, 3 B at 1.69–1.79 Å
B ×4 at 0.3933 0.6948 0.5220; neighbours 3 H at 1.18–1.35 Å, 3 B at 1.69–1.79 Å
B ×4 at 0.3928 0.8607 0.4570; neighbours 3 H at 1.18–1.34 Å, 3 B at 1.69–1.79 Å
B ×4 at 0.2221 0.8775 0.5030; neighbours 3 H at 1.18–1.34 Å, 3 B at 1.69–1.79 Å
B ×4 at 0.3380 0.8247 0.6163; neighbours 1 H at 1.18 Å, 4 B at 1.69 Å
H ×4 at 0.5863 0.1677 0.4790; neighbours 2 B at 1.34 Å
H ×4 at 0.7410 0.0603 0.4730; neighbours 2 B at 1.34 Å
H ×4 at 0.8359 0.2009 0.3889; neighbours 2 B at 1.34 Å
H ×4 at 0.6813 0.3077 0.3942; neighbours 2 B at 1.34 Å
H ×4 at 0.6172 0.0381 0.6371; neighbours 1 B at 1.18 Å
H ×4 at 0.6298 0.1340 0.2249; neighbours 1 B at 1.18 Å
H ×4 at 0.8543 0.0336 0.0063; neighbours 1 B at 1.18 Å
H ×4 at 0.5249 0.0658 0.9163; neighbours 1 B at 1.18 Å
H ×4 at 0.5242 0.3862 0.0428; neighbours 1 B at 1.18 Å
H ×4 at 0.8528 0.3526 0.1336; neighbours 1 B at 1.18 Å
H ×4 at 0.7171 0.1207 0.8814; neighbours 2 B at 1.33 Å
H ×4 at 0.5885 0.2573 0.8954; neighbours 2 B at 1.34 Å
H ×4 at 0.7167 0.3691 0.9794; neighbours 2 B at 1.34 Å
H ×4 at 0.8446 0.2321 0.9653; neighbours 2 B at 1.34 Å
H ×4 at 0.9372 0.0811 0.5220; neighbours 1 B at 1.18 Å
H ×4 at 0.8609 0.3997 0.4208; neighbours 1 B at 1.18 Å
H ×4 at 0.5403 0.3582 0.5354; neighbours 1 B at 1.18 Å
H ×4 at 0.7970 0.2947 0.7284; neighbours 1 B at 1.18 Å
Volume 123.5 Å³ per formula unit, formation energy -9 kcal/mol